## Relaxed crystal structure (calculated, ±3 kJ/mol per atom)

### CoMnFeP3O12
Space group Pm (No. 6), 72 atoms in the conventional cell
Cell: a = 9.639 Å, b = 5.801 Å, c = 14.281 Å, β = 90.26 °
Mn ×1 at 0.7816 0.0000 0.1431; neighbours 6 O at 1.85–2.22 Å
Mn ×1 at 0.7798 0.0000 0.4759; neighbours 6 O at 1.85–2.23 Å
Mn ×1 at 0.7182 0.5000 0.3084; neighbours 6 O at 1.86–2.24 Å
Mn ×1 at 0.7183 0.5000 0.6412; neighbours 6 O at 1.85–2.25 Å
Fe ×1 at 0.7777 0.0000 0.8122; neighbours 6 O at 1.90–2.16 Å
Fe ×1 at 0.7273 0.5000 0.9797; neighbours 6 O at 1.89–2.15 Å
Fe ×1 at 0.2723 0.0000 0.0183; neighbours 6 O at 1.91–2.09 Å
Fe ×1 at 0.2708 0.0000 0.3521; neighbours 6 O at 1.90–2.10 Å
Co ×1 at 0.2693 0.0000 0.6821; neighbours 6 O at 1.85–2.09 Å
Co ×1 at 0.2267 0.5000 0.5175; neighbours 6 O at 1.84–2.13 Å
Co ×1 at 0.2296 0.5000 0.1827; neighbours 6 O at 1.84–2.10 Å
Co ×1 at 0.2306 0.5000 0.8473; neighbours 6 O at 1.86–2.09 Å
P ×1 at 0.9055 0.5000 0.4653; neighbours 4 O at 1.52–1.55 Å
P ×1 at 0.9078 0.5000 0.1332; neighbours 4 O at 1.51–1.55 Å
P ×1 at 0.9090 0.5000 0.7969; neighbours 4 O at 1.51–1.55 Å
P ×1 at 0.5960 0.0000 0.9646; neighbours 4 O at 1.50–1.56 Å
P ×1 at 0.5937 0.0000 0.2973; neighbours 4 O at 1.51–1.55 Å
P ×1 at 0.5900 0.0000 0.6303; neighbours 4 O at 1.51–1.55 Å
P ×1 at 0.4065 0.5000 0.0350; neighbours 4 O at 1.51–1.56 Å
P ×1 at 0.4057 0.5000 0.3687; neighbours 4 O at 1.52–1.55 Å
P ×1 at 0.4070 0.5000 0.7024; neighbours 4 O at 1.52–1.55 Å
P ×1 at 0.0915 0.0000 0.2041; neighbours 4 O at 1.51–1.55 Å
P ×1 at 0.0894 0.0000 0.5377; neighbours 4 O at 1.51–1.56 Å
P ×1 at 0.0958 0.0000 0.8704; neighbours 4 O at 1.51–1.55 Å
O ×1 at 0.9354 0.0000 0.2223; neighbours 1 P at 1.53 Å, 1 Mn at 1.86 Å
O ×1 at 0.9335 0.0000 0.5557; neighbours 1 P at 1.53 Å, 1 Mn at 1.87 Å
O ×1 at 0.9414 0.0000 0.8876; neighbours 1 P at 1.51 Å, 1 Fe at 1.91 Å
O ×1 at 0.8797 0.5000 0.2374; neighbours 1 P at 1.52 Å, 1 Mn at 1.86 Å
O ×1 at 0.8786 0.5000 0.5701; neighbours 1 P at 1.52 Å, 1 Mn at 1.85 Å
O ×1 at 0.8846 0.5000 0.9015; neighbours 1 P at 1.51 Å, 1 Fe at 1.89 Å
O ×2 at 0.8352 0.2942 0.4153; neighbours 1 P at 1.55 Å, 2 Mn at 1.99–2.24 Å
O ×2 at 0.8361 0.2962 0.0818; neighbours 1 P at 1.55 Å, 1 Mn at 2.00 Å, 1 Fe at 2.15 Å
O ×2 at 0.8372 0.2927 0.7482; neighbours 1 P at 1.55 Å, 1 Fe at 2.01 Å, 1 Mn at 2.25 Å
O ×2 at 0.6697 0.7948 0.9154; neighbours 1 P at 1.56 Å, 2 Fe at 2.02–2.16 Å
O ×2 at 0.6660 0.7943 0.2479; neighbours 1 P at 1.55 Å, 2 Mn at 1.98–2.22 Å
O ×2 at 0.6611 0.7938 0.5804; neighbours 1 P at 1.55 Å, 2 Mn at 1.99–2.23 Å
O ×1 at 0.6176 0.0000 0.7345; neighbours 1 P at 1.51 Å, 1 Fe at 1.90 Å
O ×1 at 0.6232 0.0000 0.0698; neighbours 1 P at 1.52 Å, 1 Mn at 1.85 Å
O ×1 at 0.6208 0.0000 0.4024; neighbours 1 P at 1.52 Å, 1 Mn at 1.85 Å
O ×1 at 0.5609 0.5000 0.0535; neighbours 1 P at 1.51 Å, 1 Fe at 1.92 Å
O ×1 at 0.5615 0.5000 0.3856; neighbours 1 P at 1.52 Å, 1 Mn at 1.87 Å
O ×1 at 0.5631 0.5000 0.7184; neighbours 1 P at 1.52 Å, 1 Mn at 1.86 Å
O ×1 at 0.4420 0.0000 0.9479; neighbours 1 P at 1.50 Å, 1 Fe at 1.92 Å
O ×1 at 0.4391 0.0000 0.2803; neighbours 1 P at 1.51 Å, 1 Fe at 1.92 Å
O ×1 at 0.4337 0.0000 0.6129; neighbours 1 P at 1.53 Å, 1 Co at 1.87 Å
O ×1 at 0.3790 0.5000 0.2636; neighbours 1 P at 1.52 Å, 1 Co at 1.84 Å
O ×1 at 0.3777 0.5000 0.5973; neighbours 1 P at 1.53 Å, 1 Co at 1.84 Å
O ×1 at 0.3800 0.5000 0.9304; neighbours 1 P at 1.51 Å, 1 Co at 1.86 Å
O ×2 at 0.3329 0.2943 0.0848; neighbours 1 P at 1.56 Å, 1 Fe at 2.04 Å, 1 Co at 2.09 Å
O ×2 at 0.3371 0.2941 0.7527; neighbours 1 P at 1.55 Å, 2 Co at 2.08 Å
O ×2 at 0.3336 0.2940 0.4181; neighbours 1 P at 1.55 Å, 1 Fe at 2.04 Å, 1 Co at 2.13 Å
O ×2 at 0.1636 0.7948 0.2547; neighbours 1 P at 1.55 Å, 1 Co at 2.10 Å, 1 Fe at 2.10 Å
O ×2 at 0.1615 0.7939 0.5880; neighbours 1 P at 1.56 Å, 2 Co at 2.07 Å
O ×2 at 0.1681 0.7946 0.9204; neighbours 1 P at 1.55 Å, 1 Fe at 2.09 Å, 1 Co at 2.09 Å
O ×1 at 0.1232 0.0000 0.7656; neighbours 1 P at 1.52 Å, 1 Co at 1.85 Å
O ×1 at 0.1157 0.0000 0.0999; neighbours 1 P at 1.51 Å, 1 Fe at 1.91 Å
O ×1 at 0.1150 0.0000 0.4336; neighbours 1 P at 1.51 Å, 1 Fe at 1.90 Å
O ×1 at 0.0618 0.5000 0.4502; neighbours 1 P at 1.52 Å, 1 Co at 1.85 Å
O ×1 at 0.0630 0.5000 0.1170; neighbours 1 P at 1.51 Å, 1 Co at 1.86 Å
O ×1 at 0.0655 0.5000 0.7800; neighbours 1 P at 1.53 Å, 1 Co at 1.86 Å
Volume 199.6 Å³ per formula unit, formation energy -3739 kJ/mol